# Crystal structures of FeSb2O4 (calculated, ±1.1 kcal/mol)

A) P2_1/c, 108.0 Å³ per formula unit, energy above the lowest 0.0 kcal/mol; a = 5.882 Å, b = 8.568 Å, c = 8.571 Å, β = 90.1 °
   Fe (0.750, 0.001, 0.002): 6 O at 2.07–2.18 Å
   Sb (0.002, 0.324, 0.834): 3 O at 1.94–1.99 Å
   Sb (0.498, 0.835, 0.324): 3 O at 1.94–1.99 Å
   O (0.494, 0.357, 0.401): 1 Sb at 1.94 Å, 2 Fe at 2.07–2.12 Å
   O (0.754, 0.683, 0.326): 2 Sb at 1.99 Å, 1 Fe at 2.18 Å
   O (0.992, 0.099, 0.857): 1 Sb at 1.94 Å, 2 Fe at 2.07–2.12 Å
   O (0.746, 0.174, 0.182): 2 Sb at 1.99 Å, 1 Fe at 2.14 Å

B) P4_2/mbc, 108.0 Å³ per formula unit, energy above the lowest 0.0 kcal/mol; a = 8.569 Å, c = 5.881 Å
   Fe (0.000, 0.500, 0.750): 6 O at 2.10–2.16 Å
   Sb (0.676, 0.334, 0.000): 3 O at 1.94–1.99 Å
   O (0.357, 0.100, 0.500): 1 Sb at 1.94 Å, 2 Fe at 2.10 Å
   O (0.822, 0.678, 0.750): 2 Sb at 1.99 Å, 1 Fe at 2.16 Å


# Crystal structures of FeSbO4 (±4 kJ/mol)

a) I4_1md, 65.1 Å³ per formula unit, relative energy 0.0 kJ/mol; a = 6.510 Å, c = 6.145 Å
   Fe: 6 O at 1.97–2.06 Å
   Sb: 6 O at 1.95–2.00 Å
   O: 1 to 2 Sb at 1.95–2.00 Å, 1 to 2 Fe at 1.97–2.06 Å

b) I-4m2, 73.0 Å³ per formula unit, relative energy 38.5 kJ/mol; a = 3.861 Å, c = 9.789 Å
   Fe: 6 O at 1.99–2.06 Å
   Sb: 6 O at 1.95–1.97 Å
   O: 1 to 2 Sb at 1.95–1.97 Å, 1 to 2 Fe at 1.99–2.06 Å

c) Cmm2, 65.3 Å³ per formula unit, relative energy 3.0 kJ/mol; a = 6.488 Å, b = 6.565 Å, c = 9.196 Å
   Fe: 6 O at 1.92–2.10 Å
   Sb: 6 O at 1.93–2.03 Å
   O: 1 to 2 Sb at 1.93–2.03 Å, 1 to 2 Fe at 1.92–2.10 Å